## Relaxed crystal structures (computed, from a machine-learned potential, ±0.07 eV per atom)

### LiFePO4
Space group Imma (No. 74), 28 atoms in the conventional cell
Cell: a = 5.620 Å, b = 5.756 Å, c = 7.903 Å
Li ×4 at 0.7500 0.7500 0.2500; neighbours 6 O at 2.07–2.14 Å
Fe ×4 at 0.0000 0.0000 0.5000; neighbours 6 O at 2.08–2.12 Å
P ×4 at 0.5000 0.2500 0.3719; neighbours 4 O at 1.54–1.56 Å
O ×8 at 0.0000 0.0289 0.2376; neighbours 1 P at 1.54 Å, 1 Fe at 2.08 Å, 2 Li at 2.14 Å
O ×8 at 0.7239 0.2500 0.4883; neighbours 1 P at 1.56 Å, 1 Li at 2.07 Å, 2 Fe at 2.12 Å
Volume 63.9 Å³ per formula unit, formation energy -16.18 eV per formula unit

---

### Th2PtSi3
Space group Imm2 (No. 44), 12 atoms in the conventional cell
Cell: a = 4.175 Å, b = 4.178 Å, c = 14.036 Å
Th ×2 at 0.5000 0.5000 0.2460; neighbours 8 Si at 3.09–3.17 Å, 4 Pt at 3.21 Å, 8 Th at 4.01–4.18 Å
Th ×2 at 0.0000 0.5000 0.0024; neighbours 10 Si at 3.12–3.19 Å, 2 Pt at 3.14 Å, 8 Th at 4.01–4.18 Å
Si ×2 at 0.0000 0.5000 0.4158; neighbours 1 Si at 2.36 Å, 2 Pt at 2.38 Å, 6 Th at 3.17–3.19 Å
Si ×2 at 0.0000 0.0000 0.1671; neighbours 1 Pt at 2.35 Å, 2 Si at 2.39 Å, 6 Th at 3.12–3.15 Å
Si ×2 at 0.5000 0.0000 0.0839; neighbours 3 Si at 2.36–2.39 Å, 6 Th at 3.09–3.17 Å
Pt ×2 at 0.0000 0.0000 0.3348; neighbours 3 Si at 2.35–2.38 Å, 6 Th at 3.14–3.21 Å
Volume 122.4 Å³ per formula unit, formation energy -6.15 eV per formula unit

---

### GdMo2SbO9
Space group C2/c (No. 15), 104 atoms in the conventional cell
Cell: a = 12.919 Å, b = 14.151 Å, c = 10.735 Å, β = 123.79 °
Gd ×4 at 0.5000 0.1711 0.7500; neighbours 8 O at 2.33–2.45 Å
Gd ×4 at 0.5000 0.6253 0.7500; neighbours 8 O at 2.35–2.40 Å
Sb ×8 at 0.6347 0.0176 0.5351; neighbours 4 O at 1.99–2.27 Å
Mo ×8 at 0.1539 0.8935 0.0278; neighbours 5 O at 1.73–2.75 Å
Mo ×8 at 0.2468 0.8126 0.6968; neighbours 4 O at 1.74–1.82 Å
O ×8 at 0.0790 0.9843 0.8995; neighbours 1 Mo at 1.73 Å, 1 Gd at 2.40 Å
O ×8 at 0.5836 0.2863 0.9373; neighbours 1 Mo at 1.76 Å, 1 Gd at 2.33 Å
O ×8 at 0.1374 0.9125 0.1784; neighbours 1 Mo at 1.77 Å, 1 Gd at 2.35 Å
O ×8 at 0.6881 0.0912 0.9248; neighbours 1 Mo at 1.82 Å, 1 Sb at 2.27 Å, 1 Gd at 2.37 Å
O ×8 at 0.6398 0.3359 0.5071; neighbours 1 Mo at 1.74 Å, 1 Gd at 2.37 Å
O ×8 at 0.3811 0.7632 0.7246; neighbours 1 Mo at 1.74 Å, 1 Gd at 2.40 Å
O ×8 at 0.6803 0.2313 0.7563; neighbours 2 Mo at 1.75–2.75 Å, 1 Gd at 2.45 Å
O ×8 at 0.2886 0.9230 0.8005; neighbours 1 Mo at 1.82 Å, 1 Sb at 1.99 Å
O ×8 at 0.5183 0.0570 0.6011; neighbours 2 Sb at 1.99–2.06 Å, 1 Gd at 2.37 Å
Volume 203.9 Å³ per formula unit, formation energy -30.04 eV per formula unit

---

### RuC
Space group R-3m (No. 166), 12 atoms in the conventional cell
Cell: a = 2.758 Å, c = 18.686 Å
Ru ×6 at 0.3333 0.6667 0.4386; neighbours 3 C at 2.03 Å, 9 Ru at 2.76–2.79 Å
C ×6 at 0.3333 0.6667 0.6292; neighbours 1 C at 1.40 Å, 3 Ru at 2.03 Å
Volume 20.5 Å³ per formula unit, formation energy 0.80 eV per formula unit

---

### MgHgSb2O6
Space group P1 (No. 1), 10 atoms in the conventional cell
Cell: a = 5.156 Å, b = 5.313 Å, c = 5.685 Å, α = 97.60 °, β = 103.64 °, γ = 101.33 °
Mg ×1 at 0.2878 0.9663 0.4834; neighbours 4 O at 1.96–2.02 Å
Hg ×1 at 0.9028 0.0460 0.9280; neighbours 4 O at 2.03–2.65 Å
Sb ×1 at 0.7351 0.4619 0.3695; neighbours 4 O at 2.03–2.30 Å
Sb ×1 at 0.3444 0.5052 0.7215; neighbours 6 O at 1.94–2.05 Å
O ×1 at 0.5931 0.7788 0.9857; neighbours 1 Sb at 1.95 Å, 1 Hg at 2.04 Å
O ×1 at 0.2546 0.3213 0.9747; neighbours 1 Sb at 1.94 Å, 1 Hg at 2.03 Å
O ×1 at 0.4945 0.6943 0.4786; neighbours 1 Mg at 1.96 Å, 2 Sb at 2.02–2.05 Å
O ×1 at 0.5997 0.2831 0.6277; neighbours 1 Mg at 2.01 Å, 2 Sb at 2.03 Å, 1 Hg at 2.65 Å
O ×1 at 0.0687 0.2314 0.4621; neighbours 1 Mg at 1.97 Å, 2 Sb at 1.99–2.30 Å
O ×1 at 0.0568 0.7116 0.6313; neighbours 2 Sb at 2.02–2.04 Å, 1 Mg at 2.02 Å, 1 Hg at 2.65 Å
Volume 145.7 Å³ per formula unit, formation energy -15.12 eV per formula unit

---

### Li2Fe2C2O7
Space group P2_1/c (No. 14), 52 atoms in the conventional cell
Cell: a = 8.920 Å, b = 6.329 Å, c = 10.473 Å, β = 98.34 °
Li ×4 at 0.9670 0.1946 0.9703; neighbours 4 O at 1.87–1.96 Å
Li ×4 at 0.3793 0.2164 0.9204; neighbours 4 O at 1.92–2.05 Å
Fe ×4 at 0.9271 0.0548 0.7194; neighbours 5 O at 1.93–2.40 Å
Fe ×4 at 0.7242 0.4039 0.8260; neighbours 5 O at 1.96–2.44 Å
C ×4 at 0.7577 0.8284 0.8530; neighbours 3 O at 1.28 Å
C ×4 at 0.3146 0.7879 0.9581; neighbours 3 O at 1.27–1.29 Å
O ×4 at 0.9342 0.3322 0.8096; neighbours 1 Li at 1.88 Å, 3 Fe at 1.93–1.99 Å
O ×4 at 0.8684 0.9244 0.9221; neighbours 1 C at 1.29 Å, 2 Li at 1.87–1.96 Å, 1 Fe at 2.40 Å
O ×4 at 0.6783 0.6934 0.9050; neighbours 1 C at 1.28 Å, 1 Li at 2.05 Å, 1 Fe at 2.08 Å
O ×4 at 0.5961 0.2318 0.9341; neighbours 1 C at 1.29 Å, 1 Li at 1.92 Å, 1 Fe at 2.04 Å
O ×4 at 0.7345 0.8651 0.7312; neighbours 1 C at 1.28 Å, 1 Li at 1.99 Å, 1 Fe at 2.11 Å
O ×4 at 0.8106 0.1830 0.5518; neighbours 1 C at 1.29 Å, 1 Li at 1.90 Å, 2 Fe at 2.07–2.44 Å
O ×4 at 0.6514 0.4090 0.6301; neighbours 1 C at 1.27 Å, 1 Li at 2.02 Å, 1 Fe at 2.06 Å
Volume 146.3 Å³ per formula unit, formation energy -22.23 eV per formula unit